# Relaxed crystal structures (computed, machine-learned potential, ±0.05 eV/atom)

AlH2P2O9
Space group P1 (No. 1), 42 atoms in the conventional cell
Cell: a = 7.181 Å, b = 8.835 Å, c = 8.872 Å, α = 64.32 °, β = 71.75 °, γ = 68.86 °
Al ×1; neighbours 6 O at 1.81–2.04 Å
Al ×1; neighbours 6 O at 1.81–2.12 Å
Al ×1; neighbours 6 O at 1.80–2.16 Å
P ×1; neighbours 4 O at 1.49–1.57 Å
P ×1; neighbours 4 O at 1.49–1.56 Å
P ×1; neighbours 4 O at 1.50–1.58 Å
P ×1; neighbours 4 O at 1.51–1.56 Å
P ×1; neighbours 4 O at 1.51–1.56 Å
P ×1; neighbours 4 O at 1.47–1.70 Å
H ×1; neighbours 1 O at 0.99 Å
H ×1; neighbours 1 O at 0.99 Å
H ×1; neighbours 1 O at 0.97 Å
H ×1; neighbours 1 O at 0.98 Å
H ×1; neighbours 1 O at 0.98 Å
H ×1; neighbours 1 O at 0.98 Å
O ×1; neighbours 1 H at 0.99 Å, 1 P at 1.54 Å
O ×1; neighbours 1 H at 0.99 Å, 1 P at 1.55 Å
O ×1; neighbours 1 P at 1.52 Å, 1 Al at 1.88 Å
O ×1; neighbours 1 P at 1.56 Å, 1 Al at 2.12 Å
O ×1; neighbours 1 P at 1.49 Å, 1 Al at 1.89 Å
O ×1; neighbours 1 P at 1.49 Å, 1 Al at 1.91 Å
O ×1; neighbours 1 P at 1.57 Å, 1 Al at 2.04 Å
O ×1; neighbours 1 P at 1.52 Å, 1 Al at 1.94 Å
O ×1; neighbours 1 P at 1.52 Å, 1 Al at 1.86 Å
O ×1; neighbours 1 P at 1.53 Å, 1 Al at 1.84 Å
O ×1; neighbours 1 P at 1.53 Å, 1 Al at 1.85 Å
O ×1; neighbours 1 P at 1.52 Å, 1 Al at 1.85 Å
O ×1; neighbours 1 H at 0.97 Å, 1 P at 1.58 Å
O ×1; neighbours 1 H at 0.98 Å, 1 P at 1.56 Å
O ×1; neighbours 1 P at 1.50 Å, 1 Al at 1.82 Å
O ×1; neighbours 1 P at 1.51 Å, 1 Al at 1.81 Å
O ×1; neighbours 1 P at 1.53 Å, 1 Al at 1.81 Å
O ×1; neighbours 1 O at 1.35 Å, 1 P at 1.70 Å, 1 Al at 2.16 Å
O ×1; neighbours 1 P at 1.52 Å, 1 Al at 1.80 Å
O ×1; neighbours 1 P at 1.48 Å, 1 Al at 1.88 Å
O ×1; neighbours 1 H at 0.98 Å, 1 P at 1.56 Å
O ×1; neighbours 1 H at 0.98 Å, 1 P at 1.54 Å
O ×1; neighbours 1 P at 1.51 Å, 1 Al at 1.81 Å
O ×1; neighbours 1 P at 1.47 Å, 1 Al at 1.86 Å
O ×1
O ×1
O ×1; neighbours 1 O at 1.35 Å
Volume 154.9 Å³ per formula unit, formation energy -1.891 eV/atom

Rb3Sr
Space group Fm-3m (No. 225), 16 atoms in the conventional cell
Cell: a = 10.677 Å
Rb ×8; neighbours 10 Rb at 4.62–5.34 Å, 4 Sr at 4.62 Å
Rb ×4; neighbours 8 Rb at 4.62 Å
Sr ×4; neighbours 8 Rb at 4.62 Å
Volume 304.3 Å³ per formula unit, formation energy 0.117 eV/atom
Same arrangement of atoms: Rb3Al, Na3In